## Relaxed crystal structures (computed, ±0.05 eV/atom)

LiVPO4
Space group R-3 (No. 148), 42 atoms in the conventional cell
Cell: a = 4.812 Å, c = 23.577 Å
Li ×6; neighbours 4 O at 1.80–2.19 Å
V ×6; neighbours 6 O at 2.11 Å, 3 V at 2.78 Å
P ×6; neighbours 4 O at 1.48–1.56 Å
O ×6; neighbours 1 P at 1.48 Å, 1 Li at 1.80 Å
O ×18; neighbours 1 P at 1.56 Å, 2 V at 2.11 Å, 1 Li at 2.19 Å
Volume 78.8 Å³ per formula unit, formation energy −2.503 eV/atom

Be46Os7
Space group P3m1 (No. 156), 53 atoms in the conventional cell
Cell: a = 4.195 Å, c = 32.576 Å
Be ×1; neighbours 3 Be at 2.34 Å, 3 Os at 2.51 Å
Be ×1; neighbours 3 Be at 2.32 Å, 3 Os at 2.52 Å
Be ×1; neighbours 3 Be at 2.32 Å, 3 Os at 2.52 Å
Be ×1; neighbours 3 Be at 2.30 Å, 3 Os at 2.51 Å
Be ×1; neighbours 3 Be at 2.32 Å, 3 Os at 2.53 Å
Be ×1; neighbours 3 Be at 2.35 Å, 3 Os at 2.51 Å
Be ×1; neighbours 6 Be at 2.10–2.12 Å, 3 Os at 2.45 Å
Be ×1; neighbours 6 Be at 2.10 Å, 3 Os at 2.46 Å
Be ×1; neighbours 6 Be at 2.09 Å, 3 Os at 2.45 Å
Be ×1; neighbours 6 Be at 2.10 Å, 3 Os at 2.46 Å
Be ×1; neighbours 6 Be at 2.09–2.11 Å, 3 Os at 2.45 Å
Be ×1; neighbours 6 Be at 2.10 Å, 3 Os at 2.46 Å
Be ×3; neighbours 9 Be at 2.09–2.35 Å, 2 Os at 2.49 Å
Be ×3; neighbours 8 Be at 2.07–2.32 Å, 2 Os at 2.46 Å
Be ×3; neighbours 8 Be at 2.04–2.36 Å, 3 Os at 2.40–2.46 Å
Be ×3; neighbours 8 Be at 2.07–2.30 Å, 2 Os at 2.47 Å
Be ×3; neighbours 8 Be at 2.04–2.36 Å, 3 Os at 2.40–2.46 Å
Be ×3; neighbours 9 Be at 2.09–2.35 Å, 2 Os at 2.49 Å
Be ×1; neighbours 7 Be at 2.12–2.30 Å, 1 Os at 2.29 Å
Be ×1; neighbours 7 Be at 2.06–2.31 Å, 1 Os at 2.24 Å
Be ×1; neighbours 7 Be at 2.04–2.36 Å, 4 Os at 2.36–2.63 Å
Be ×1; neighbours 7 Be at 2.06–2.30 Å, 1 Os at 2.24 Å
Be ×1; neighbours 7 Be at 2.04–2.36 Å, 4 Os at 2.36–2.63 Å
Be ×1; neighbours 7 Be at 2.12–2.31 Å, 1 Os at 2.29 Å
Be ×3; neighbours 6 Be at 2.03–2.16 Å, 2 Os at 2.39 Å
Be ×3; neighbours 6 Be at 2.03–2.16 Å, 2 Os at 2.40 Å
Be ×3; neighbours 6 Be at 2.03–2.16 Å, 2 Os at 2.40 Å
Be ×1; neighbours 6 Be at 2.35 Å
Os ×1; neighbours 16 Be at 2.29–2.51 Å
Os ×1; neighbours 16 Be at 2.24–2.52 Å
Os ×1; neighbours 16 Be at 2.36–2.52 Å
Os ×1; neighbours 16 Be at 2.24–2.51 Å
Os ×1; neighbours 16 Be at 2.36–2.53 Å
Os ×1; neighbours 16 Be at 2.29–2.51 Å
Os ×1; neighbours 12 Be at 2.40–2.63 Å
Volume 496.5 Å³ per formula unit, formation energy −0.056 eV/atom
Same arrangement of atoms: Be46Ru7

K3CoF6
Space group Fm-3m (No. 225), 40 atoms in the conventional cell
Cell: a = 8.518 Å
K ×8; neighbours 12 F at 3.03 Å
K ×4; neighbours 6 F at 2.43 Å
Co ×4; neighbours 6 F at 1.83 Å
F ×24; neighbours 1 Co at 1.83 Å, 5 K at 2.43–3.03 Å
Volume 154.5 Å³ per formula unit, formation energy −2.700 eV/atom
Same arrangement of atoms: Rb3GaF6, Cs3PrF6, Rb3FeF6, Cs3ScBr6

Rb2MnSi5O12
Space group Pbca (No. 61), 160 atoms in the conventional cell
Cell: a = 13.246 Å, b = 13.820 Å, c = 13.376 Å
Rb ×8; neighbours 9 O at 2.83–3.76 Å
Rb ×8; neighbours 10 O at 2.99–3.66 Å
Mn ×8; neighbours 4 O at 2.01–2.03 Å
Si ×8; neighbours 4 O at 1.61 Å
Si ×8; neighbours 4 O at 1.57–1.64 Å
Si ×8; neighbours 4 O at 1.58–1.64 Å
Si ×8; neighbours 4 O at 1.57–1.64 Å
Si ×8; neighbours 4 O at 1.58–1.64 Å
O ×8; neighbours 2 Si at 1.61–1.64 Å, 1 Rb at 3.54 Å
O ×8; neighbours 2 Si at 1.62 Å
O ×8; neighbours 2 Si at 1.62–1.64 Å, 1 Rb at 3.44 Å
O ×8; neighbours 1 Si at 1.58 Å, 1 Mn at 2.02 Å, 2 Rb at 3.17–3.21 Å
O ×8; neighbours 2 Si at 1.62–1.64 Å, 1 Rb at 3.00 Å
O ×8; neighbours 2 Si at 1.62 Å, 2 Rb at 3.19–3.76 Å
O ×8; neighbours 1 Si at 1.57 Å, 1 Mn at 2.03 Å, 3 Rb at 3.08–3.48 Å
O ×8; neighbours 2 Si at 1.63 Å, 2 Rb at 2.92–3.66 Å
O ×8; neighbours 1 Si at 1.58 Å, 1 Mn at 2.03 Å, 2 Rb at 2.99–3.13 Å
O ×8; neighbours 2 Si at 1.61–1.64 Å, 2 Rb at 3.40–3.57 Å
O ×8; neighbours 1 Si at 1.57 Å, 1 Mn at 2.01 Å, 2 Rb at 2.83–3.53 Å
O ×8; neighbours 2 Si at 1.63 Å, 1 Rb at 2.89 Å
Volume 306.1 Å³ per formula unit, formation energy −2.966 eV/atom

## Crystal structures of V3P2O8 (±8 kJ/mol)

1) P-1, 146.4 Å³ per formula unit, relative energy 31.4 kJ/mol
   V: 5 to 6 O at 2.05–2.51 Å
   P: 4 O at 1.50–1.57 Å
   O: 1 P at 1.50–1.57 Å, 2 to 3 V at 2.05–2.51 Å

2) P-1, 155.3 Å³ per formula unit, relative energy 639.5 kJ/mol
   V: 4 to 7 O at 1.63–2.63 Å, 0 to 1 V at 2.79–2.85 Å
   P: 3 O at 1.53–1.76 Å
   O: 0 to 1 P at 1.53–1.76 Å, 1 to 4 V at 1.63–2.63 Å, 0 to 1 O at 1.47 Å

3) P-1, 141.3 Å³ per formula unit, relative energy 126.2 kJ/mol
   V: 5 to 6 O at 1.81–2.59 Å, 0 to 1 P at 2.29 Å, 0 to 1 V at 2.72–2.81 Å
   P: 3 to 4 O at 1.51–1.58 Å, 0 to 1 V at 2.29 Å
   O: 0 to 1 P at 1.51–1.58 Å, 2 to 3 V at 1.81–2.59 Å

4) P2_1/c, 148.7 Å³ per formula unit, relative energy 0.0 kJ/mol
   V: 6 O at 2.09–2.21 Å
   P: 4 O at 1.52–1.59 Å
   O: 1 P at 1.52–1.59 Å, 2 to 3 V at 2.09–2.21 Å

5) P2_1/c, 149.1 Å³ per formula unit, relative energy 77.1 kJ/mol
   V: 5 O at 2.04–2.22 Å
   P: 4 O at 1.51–1.55 Å
   O: 1 P at 1.51–1.55 Å, 1 to 2 V at 2.04–2.22 Å

6) P2_1/c, 148.2 Å³ per formula unit, relative energy 81.2 kJ/mol
   V: 5 to 6 O at 2.07–2.24 Å
   P: 4 O at 1.53–1.55 Å
   O: 1 P at 1.53–1.55 Å, 2 V at 2.07–2.24 Å

7) P2_1/c, 165.5 Å³ per formula unit, relative energy 73.7 kJ/mol
   V: 5 to 6 O at 2.06–2.16 Å
   P: 4 O at 1.52–1.55 Å
   O: 1 P at 1.52–1.55 Å, 2 V at 2.06–2.16 Å